Mixtures of solids and their lowest-energy products at 0 K (computed, machine-learned potential)

HfBr4 + RhBr3: no products of lower energy found

CeI3 + LiI: no products of lower energy found

---

Relaxed crystal structure (±5 kJ/mol per atom)

### HfC
Space group P6_3/mmc (No. 194), 4 atoms in the conventional cell
Cell: a = 3.309 Å, c = 5.231 Å
Hf ×2; neighbours 6 C at 2.32 Å, 12 Hf at 3.24–3.31 Å
C ×2; neighbours 6 Hf at 2.32 Å
Volume 24.8 Å³ per formula unit, formation energy -172 kJ/mol

---

Relaxed crystal structures (±0.07 eV/atom)

### HfTiC2
Space group R-3m (No. 166), 12 atoms in the conventional cell
Cell: a = 3.176 Å, c = 15.477 Å
Hf ×3 at 0.0000 0.0000 0.0000; neighbours 6 C at 2.28 Å, 6 Ti at 3.16 Å, 6 Hf at 3.18 Å
Ti ×3 at 0.6667 0.3333 0.8333; neighbours 6 C at 2.20 Å, 6 Hf at 3.16 Å, 6 Ti at 3.18 Å
C ×6 at 0.3333 0.6667 0.9124; neighbours 3 Ti at 2.20 Å, 3 Hf at 2.28 Å
Volume 45.1 Å³ per formula unit, formation energy -0.958 eV/atom
Same arrangement of atoms: TiTaC2, TaWC2, ThUC2

### Hf2TlC
Space group P6_3/mmc (No. 194), 8 atoms in the conventional cell
Cell: a = 3.317 Å, c = 14.672 Å
Hf ×4 at 0.6667 0.3333 0.9171; neighbours 3 C at 2.27 Å, 9 Hf at 3.10–3.32 Å, 3 Tl at 3.11 Å
Tl ×2 at 0.6667 0.3333 0.2500; neighbours 6 Hf at 3.11 Å, 6 Tl at 3.32 Å
C ×2 at 0.0000 0.0000 0.0000; neighbours 6 Hf at 2.27 Å
Volume 69.9 Å³ per formula unit, formation energy -0.806 eV/atom
Same arrangement of atoms: Hf2PbC, Cr2GaC, Hf2InC, Ti2InC

### UHf4C5
Space group R-3m (No. 166), 30 atoms in the conventional cell
Cell: a = 3.313 Å, c = 40.891 Å
Hf ×6 at 0.0000 0.0000 0.4034; neighbours 6 C at 2.30–2.37 Å, 9 Hf at 3.25–3.31 Å, 3 U at 3.44 Å
Hf ×6 at 0.3333 0.6667 0.4677; neighbours 6 C at 2.32–2.34 Å, 12 Hf at 3.25–3.31 Å
U ×3 at 0.6667 0.3333 0.3333; neighbours 6 C at 2.41 Å, 6 U at 3.31 Å, 6 Hf at 3.44 Å
C ×6 at 0.6667 0.3333 0.6308; neighbours 3 Hf at 2.37 Å, 3 U at 2.41 Å
C ×3 at 0.0000 0.0000 0.5000; neighbours 6 Hf at 2.32 Å
C ×6 at 0.3333 0.6667 0.5652; neighbours 6 Hf at 2.30–2.34 Å
Volume 129.6 Å³ per formula unit, formation energy -0.966 eV/atom
Same arrangement of atoms: V4WC5, PuZr4C5, Ce5BiSb4, Ti4CrC5

---

Crystal structures of Mg14HfC (±2 kcal/mol)

A) Cm, 355.3 Å³ per formula unit, relative energy 19.3 kcal/mol; a = 10.919 Å, b = 6.321 Å, c = 10.440 Å, β = 99.6 °
   Hf: 12 Mg at 3.08–3.16 Å
   Mg: 0 to 1 C at 2.19–2.21 Å, 10 to 12 Mg at 3.06–3.25 Å, 0 to 2 Hf at 3.08–3.16 Å
   C: 6 Mg at 2.19–2.21 Å

B) P1, 352.6 Å³ per formula unit, relative energy 0.0 kcal/mol; a = 6.198 Å, b = 6.254 Å, c = 9.422 Å, α = 89.4 °, β = 89.5 °, γ = 74.9 °
   Hf: 1 C at 2.08 Å, 12 Mg at 3.06–3.55 Å
   Mg: 9 to 11 Mg at 3.00–3.50 Å, 0 to 1 C at 2.22–2.29 Å, 0 to 2 Hf at 3.06–3.55 Å
   C: 1 Hf at 2.08 Å, 5 Mg at 2.22–2.29 Å

---

Crystal structures of HfC (±1.3 kJ/mol)

A) F-43m, 31.7 Å³ per formula unit, energy above the lowest 141.1 kJ/mol
   Hf: 4 C at 2.17 Å, 12 Hf at 3.55 Å
   C: 4 Hf at 2.17 Å

B) P6_3/mmc, 24.8 Å³ per formula unit, energy above the lowest 41.8 kJ/mol
   Hf: 6 C at 2.32 Å, 12 Hf at 3.24–3.31 Å
   C: 6 Hf at 2.32 Å

C) Fm-3m, 24.9 Å³ per formula unit, energy above the lowest 0.0 kJ/mol
   Hf: 6 C at 2.32 Å, 12 Hf at 3.28 Å
   C: 6 Hf at 2.32 Å

---

Crystal structures of CaHf8N8O4 (±7 meV/atom)

A) P1, 284.1 Å³ per formula unit, relative energy 110 meV/atom; a = 5.740 Å, b = 5.823 Å, c = 10.110 Å, α = 90.0 °, β = 105.9 °, γ = 117.9 °
   Ca: 1 O at 2.20 Å, 4 N at 2.27–2.56 Å
   Hf: 1 to 2 O at 1.96–2.91 Å, 3 to 5 N at 2.00–2.99 Å
   N: 3 to 6 Hf at 2.00–2.99 Å, 0 to 1 Ca at 2.27–2.56 Å
   O: 2 to 4 Hf at 1.96–2.91 Å, 0 to 1 Ca at 2.20 Å
B) P1, 266.3 Å³ per formula unit, relative energy 130 meV/atom; a = 5.441 Å, b = 5.500 Å, c = 10.649 Å, α = 76.1 °, β = 75.3 °, γ = 60.7 °
   Ca: 2 O at 2.25 Å, 4 N at 2.31 Å
   Hf: 2 O at 2.07–2.60 Å, 4 N at 2.03–2.45 Å
   N: 4 Hf at 2.03–2.45 Å, 0 to 1 Ca at 2.31 Å
   O: 4 Hf at 2.07–2.60 Å, 0 to 1 Ca at 2.25 Å
C) P1, 270.8 Å³ per formula unit, relative energy 0 meV/atom; a = 5.434 Å, b = 5.584 Å, c = 10.238 Å, α = 85.7 °, β = 87.9 °, γ = 60.9 °
   Ca: 1 O at 2.31 Å, 6 N at 2.38–3.17 Å
   Hf: 3 to 4 N at 2.03–2.51 Å, 2 O at 2.07–2.99 Å
   N: 3 to 4 Hf at 2.03–2.51 Å, 0 to 2 Ca at 2.38–3.17 Å
   O: 4 Hf at 2.07–2.99 Å, 0 to 1 Ca at 2.31 Å
D) P1, 269.8 Å³ per formula unit, relative energy 18 meV/atom; a = 5.423 Å, b = 5.555 Å, c = 10.245 Å, α = 92.1 °, β = 90.5 °, γ = 118.9 °
   Ca: 2 O at 2.31–2.39 Å, 4 N at 2.40–3.20 Å
   Hf: 4 N at 2.00–2.55 Å, 1 to 2 O at 2.06–2.50 Å
   N: 4 Hf at 2.00–2.55 Å, 0 to 2 Ca at 2.40–3.20 Å
   O: 3 to 4 Hf at 2.06–2.50 Å, 0 to 1 Ca at 2.31–2.39 Å

---

Crystal structures of CaMg6Hf (±1.2 kcal/mol)

1) P4/mmm, 191.1 Å³ per formula unit, relative energy 0.0 kcal/mol; a = 6.425 Å, c = 4.628 Å
   Ca (0.500, 0.500, 0.500): 12 Mg at 3.21–3.34 Å
   Hf (0.000, 0.000, 0.500): 12 Mg at 3.15–3.21 Å
   Mg (0.500, 0.000, 0.500): 2 Ca at 3.21 Å, 2 Hf at 3.21 Å, 8 Mg at 3.25 Å
   Mg (0.235, 0.765, 0.000): 8 Mg at 3.02–3.40 Å, 2 Hf at 3.15 Å, 2 Ca at 3.34 Å
2) P-6m2, 188.8 Å³ per formula unit, relative energy 1.3 kcal/mol; a = 6.520 Å, c = 5.128 Å
   Ca (0.000, 0.000, 0.500): 12 Mg at 3.22–3.26 Å
   Hf (0.333, 0.667, 0.000): 12 Mg at 3.15–3.26 Å
   Mg (0.010, 0.505, 0.500): 2 Hf at 3.15 Å, 8 Mg at 3.16–3.36 Å, 2 Ca at 3.26 Å
   Mg (0.346, 0.173, 0.000): 8 Mg at 3.13–3.39 Å, 2 Ca at 3.22 Å, 2 Hf at 3.26 Å

---

Crystal structures of CaMg14Hf (±2 kcal/mol)

a) Amm2, 377.2 Å³ per formula unit, relative energy 4.6 kcal/mol
   Ca: 10 Mg at 3.18–3.34 Å, 2 Hf at 3.38 Å
   Hf: 10 Mg at 3.13–3.28 Å, 2 Ca at 3.38 Å
   Mg: 8 to 12 Mg at 3.10–3.49 Å, 0 to 2 Hf at 3.13–3.28 Å, 0 to 2 Ca at 3.18–3.34 Å
b) P-6m2, 376.4 Å³ per formula unit, relative energy 0.0 kcal/mol
   Ca: 12 Mg at 3.25 Å
   Hf: 12 Mg at 3.09–3.25 Å
   Mg: 10 to 12 Mg at 3.10–3.33 Å, 0 to 2 Ca at 3.25 Å, 0 to 2 Hf at 3.09–3.25 Å

---

Relaxed crystal structures (±5 kJ/mol per atom)

CaHfN2
Space group R-3m (No. 166), 12 atoms in the conventional cell
Cell: a = 3.280 Å, c = 16.719 Å
Ca ×3 at 0.6667 0.3333 0.3333; neighbours 6 N at 2.48 Å
Hf ×3 at 0.3333 0.6667 0.1667; neighbours 6 N at 2.24 Å
N ×6 at 0.0000 0.0000 0.2379; neighbours 3 Hf at 2.24 Å, 3 Ca at 2.48 Å
Volume 51.9 Å³ per formula unit, formation energy -664 kJ/mol
Same arrangement of atoms: NaRhO2, NaErO2, NaTbSe2, BaEuO2

CaHf8N8O4
Space group P1 (No. 1), 21 atoms in the conventional cell
Cell: a = 5.471 Å, b = 5.484 Å, c = 10.640 Å, α = 75.69 °, β = 76.13 °, γ = 60.16 °
Ca ×1 at 0.2460 0.2753 0.2493; neighbours 2 O at 2.25 Å, 4 N at 2.31–2.34 Å
Hf ×1 at 0.4321 0.4267 0.7093; neighbours 4 N at 2.08–2.36 Å, 2 O at 2.09–2.33 Å
Hf ×1 at 0.9166 0.9674 0.2116; neighbours 4 N at 2.04–2.37 Å, 2 O at 2.19–2.51 Å
Hf ×1 at 0.3507 0.3069 0.9918; neighbours 4 N at 2.03–2.32 Å, 2 O at 2.20–2.49 Å
Hf ×1 at 0.1536 0.1498 0.5066; neighbours 4 N at 2.03–2.34 Å, 2 O at 2.17–2.45 Å
Hf ×1 at 0.8226 0.8140 0.5269; neighbours 4 N at 2.11–2.39 Å, 2 O at 2.13–2.26 Å
Hf ×1 at 0.0561 0.0749 0.7885; neighbours 4 N at 2.05–2.34 Å, 2 O at 2.16–2.45 Å
Hf ×1 at 0.6841 0.6642 0.9714; neighbours 4 N at 2.11–2.36 Å, 2 O at 2.13–2.29 Å
Hf ×1 at 0.5657 0.5925 0.2870; neighbours 4 N at 2.07–2.41 Å, 2 O at 2.10–2.37 Å
N ×1 at 0.8257 0.4308 0.6311; neighbours 4 Hf at 2.11–2.27 Å
N ×1 at 0.6836 0.0606 0.8693; neighbours 4 Hf at 2.03–2.35 Å
N ×1 at 0.8818 0.1846 0.3714; neighbours 4 Hf at 2.17–2.39 Å, 1 Ca at 2.31 Å
N ×1 at 0.1227 0.8140 0.6285; neighbours 4 Hf at 2.03–2.34 Å
N ×1 at 0.3231 0.9395 0.1247; neighbours 4 Hf at 2.14–2.36 Å, 1 Ca at 2.34 Å
N ×1 at 0.0659 0.3866 0.8682; neighbours 4 Hf at 2.09–2.36 Å
N ×1 at 0.5736 0.8852 0.3748; neighbours 4 Hf at 2.07–2.37 Å, 1 Ca at 2.34 Å
N ×1 at 0.6227 0.3348 0.1200; neighbours 4 Hf at 2.04–2.41 Å, 1 Ca at 2.31 Å
O ×1 at 0.3886 0.6764 0.8681; neighbours 4 Hf at 2.13–2.33 Å
O ×1 at 0.4439 0.1111 0.6272; neighbours 4 Hf at 2.09–2.45 Å
O ×1 at 0.9285 0.6380 0.1253; neighbours 4 Hf at 2.19–2.49 Å, 1 Ca at 2.25 Å
O ×1 at 0.1908 0.5714 0.3800; neighbours 4 Hf at 2.10–2.51 Å, 1 Ca at 2.26 Å
Volume 265.7 Å³ per formula unit, formation energy -4158 kJ/mol

---

Relaxed crystal structures (±0.03 eV/atom)

CaHf3P2S4O24
Space group P1 (No. 1), 102 atoms in the conventional cell
Cell: a = 8.829 Å, b = 8.834 Å, c = 22.870 Å, α = 89.99 °, β = 89.83 °, γ = 60.07 °
Ca: neighbours 6 O at 2.19–2.34 Å
Hf: neighbours 6 O at 1.95–2.18 Å
P: neighbours 4 O at 1.48–1.56 Å
S: neighbours 4 O at 1.43–1.51 Å
O: neighbours 0 to 1 S at 1.43–1.51 Å, 0 to 1 Ca at 2.19–2.34 Å, 0 to 1 Hf at 1.95–2.18 Å, 0 to 1 P at 1.48–1.56 Å
Volume 515.3 Å³ per formula unit, formation energy −2.540 eV/atom

CaHfS3O12
Space group R3c (No. 161), 102 atoms in the conventional cell
Cell: a = 8.876 Å, c = 23.566 Å
Ca ×6 at 0.3333 0.6667 0.0272; neighbours 6 O at 2.28 Å
Hf ×6 at 0.3333 0.6667 0.3169; neighbours 6 O at 2.05–2.07 Å
S ×18 at 0.2642 0.9687 0.2502; neighbours 4 O at 1.43–1.50 Å
O ×18 at 0.2095 0.0320 0.2973; neighbours 1 S at 1.43 Å, 1 Ca at 2.29 Å
O ×18 at 0.4509 0.2575 0.0348; neighbours 1 S at 1.50 Å, 1 Hf at 2.07 Å
O ×18 at 0.3180 0.4229 0.0651; neighbours 1 S at 1.44 Å, 1 Ca at 2.28 Å
O ×18 at 0.2531 0.8001 0.2657; neighbours 1 S at 1.50 Å, 1 Hf at 2.05 Å
Volume 268.0 Å³ per formula unit, formation energy −2.272 eV/atom

CaHf3SiS5O24
Space group P1 (No. 1), 102 atoms in the conventional cell
Cell: a = 8.839 Å, b = 8.862 Å, c = 22.918 Å, α = 89.40 °, β = 89.61 °, γ = 60.09 °
Ca: neighbours 6 O at 2.15–2.40 Å
Hf: neighbours 6 O at 1.88–2.25 Å
Si: neighbours 4 O at 1.55–1.67 Å
S: neighbours 4 O at 1.42–1.51 Å
O: neighbours 0 to 1 S at 1.42–1.51 Å, 0 to 1 Ca at 2.15–2.40 Å, 0 to 1 Hf at 1.88–2.25 Å, 0 to 1 Si at 1.55–1.67 Å
Volume 518.7 Å³ per formula unit, formation energy −2.441 eV/atom